Crystal structures (calculated, ±0.7 kcal/mol per atom)

### SrCaMn2O6
Space group I4mm (No. 107), 40 atoms in the conventional cell
Cell: a = 7.532 Å, c = 7.492 Å
Sr ×4 at 0.0000 0.5000 0.0022
Ca ×2 at 0.0000 0.0000 0.4992
Ca ×2 at 0.0000 0.0000 0.9656
Mn ×8 at 0.2471 0.2471 0.2462
O ×8 at 0.7180 0.2820 0.5032
O ×8 at 0.0000 0.7545 0.7219
O ×8 at 0.0000 0.7510 0.2863
Volume 106.2 Å³ per formula unit, formation energy -581 kcal/mol

### Ba2Cu3YSO6
Space group Pmm2 (No. 25), 13 atoms in the conventional cell
Cell: a = 3.975 Å, b = 12.382 Å, c = 3.810 Å
Ba ×2 at 0.0000 0.7090 0.5097
Y ×1 at 0.0000 0.0000 0.5050
Cu ×2 at 0.5000 0.8715 0.0044
Cu ×1 at 0.5000 0.5000 0.9402
S ×1 at 0.0000 0.5000 0.1450
O ×2 at 0.5000 0.8869 0.5044
O ×2 at 0.0000 0.8850 0.0068
O ×2 at 0.5000 0.6533 0.9299
Volume 187.5 Å³ per formula unit, formation energy -581 kcal/mol

Crystal structures (±0.04 eV/atom)

### Rb2Cr5F17
Space group Cmcm (No. 63), 192 atoms in the conventional cell
Cell: a = 7.362 Å, b = 25.439 Å, c = 14.546 Å
Rb ×4; neighbours 14 F at 2.98–3.60 Å
Rb ×8; neighbours 10 F at 2.82–3.25 Å
Rb ×4; neighbours 12 F at 3.02–3.57 Å
Cr ×16; neighbours 6 F at 1.82–1.96 Å
Cr ×16; neighbours 6 F at 1.82–1.96 Å
Cr ×8; neighbours 6 F at 1.90 Å
F ×8; neighbours 2 Cr at 1.90 Å, 1 Rb at 3.57 Å
F ×8; neighbours 2 Cr at 1.91 Å, 1 Rb at 3.15 Å
F ×16; neighbours 2 Cr at 1.91–1.96 Å, 1 Rb at 2.98 Å
F ×16; neighbours 2 Cr at 1.92 Å, 1 Rb at 3.00 Å
F ×16; neighbours 1 Cr at 1.82 Å, 3 Rb at 2.82–3.03 Å
F ×4; neighbours 2 Cr at 1.90 Å
F ×8; neighbours 2 Cr at 1.91 Å, 1 Rb at 3.60 Å
F ×4; neighbours 2 Cr at 1.90 Å
F ×16; neighbours 1 Cr at 1.82 Å, 3 Rb at 2.82–3.02 Å
F ×8; neighbours 2 Cr at 1.92 Å, 1 Rb at 3.25 Å
F ×16; neighbours 2 Cr at 1.90–1.96 Å, 1 Rb at 3.37 Å
F ×8; neighbours 2 Cr at 1.90 Å
F ×8; neighbours 2 Cr at 1.91 Å, 1 Rb at 3.10 Å
Volume 340.5 Å³ per formula unit, formation energy -3.028 eV/atom

### AcTlTe2
Space group Fm-3m (No. 225), 16 atoms in the conventional cell
Cell: a = 8.030 Å
Ac ×4; neighbours 8 Te at 3.48 Å, 6 Tl at 4.02 Å
Tl ×4; neighbours 8 Te at 3.48 Å, 6 Ac at 4.02 Å
Te ×8; neighbours 4 Tl at 3.48 Å, 4 Ac at 3.48 Å
Volume 129.5 Å³ per formula unit, formation energy -1.190 eV/atom